Crystal structure (calculated, ±1.2 kcal/mol per atom)

### YbGa4
Space group I4/mmm (No. 139), 10 atoms in the conventional cell
Cell: a = 4.295 Å, c = 10.620 Å
Yb ×2 at 0.0000 0.0000 0.0000; neighbours 16 Ga at 3.27–3.41 Å, 4 Yb at 4.29 Å
Ga ×4 at 0.5000 0.5000 0.1141; neighbours 5 Ga at 2.42–2.59 Å, 4 Yb at 3.27 Å
Ga ×4 at 0.0000 0.5000 0.2500; neighbours 8 Ga at 2.59–3.04 Å, 4 Yb at 3.41 Å
Volume 97.9 Å³ per formula unit, formation energy -49 kcal/mol

---

YbCuGe polymorphs (±1.9 kJ/mol)

A) P-3m1, 61.6 Å³ per formula unit, relative energy 77.9 kJ/mol; a = 4.158 Å, c = 8.223 Å
   Yb (0.000, 0.000, 0.225): 6 Ge at 2.99–3.64 Å, 6 Cu at 3.01–3.05 Å, 8 Yb at 3.69–4.53 Å
   Cu (0.333, 0.667, 0.005): 3 Cu at 2.40 Å, 6 Yb at 3.01–3.05 Å
   Ge (0.667, 0.333, 0.558): 3 Ge at 2.58 Å, 6 Yb at 2.99–3.64 Å

B) P6_3mc, 54.4 Å³ per formula unit, relative energy 0.0 kJ/mol; a = 4.208 Å, c = 7.090 Å
   Yb (0.000, 0.000, 0.498): 6 Cu at 2.89–3.14 Å, 6 Ge at 2.92–3.10 Å, 8 Yb at 3.55–4.21 Å
   Cu (0.333, 0.667, 0.718): 3 Ge at 2.46 Å, 6 Yb at 2.89–3.14 Å
   Ge (0.333, 0.667, 0.271): 3 Cu at 2.46 Å, 6 Yb at 2.92–3.10 Å

---

YbHO2 polymorphs (±0.6 kcal/mol)

a) P-42_1m, 39.8 Å³ per formula unit, energy above the lowest 0.0 kcal/mol; a = 5.465 Å, c = 5.331 Å
   Yb (0.782, 0.282, 0.700): 7 O at 2.22–2.41 Å
   H (0.784, 0.284, 0.191): 1 O at 0.97 Å
   O (0.500, 0.000, 0.592): 4 Yb at 2.25–2.29 Å
   O (0.500, 0.500, 0.500): 4 Yb at 2.22 Å
   O (0.675, 0.175, 0.100): 1 H at 0.97 Å, 3 Yb at 2.29–2.41 Å

b) P2_1/m, 41.7 Å³ per formula unit, energy above the lowest 0.1 kcal/mol; a = 4.244 Å, b = 3.555 Å, c = 5.845 Å, β = 109.0 °
   Yb (0.331, 0.750, 0.189): 7 O at 2.23–2.39 Å
   H (0.981, 0.750, 0.580): 1 O at 0.96 Å
   O (0.768, 0.750, 0.055): 4 Yb at 2.23–2.26 Å
   O (0.748, 0.750, 0.563): 1 H at 0.96 Å, 3 Yb at 2.32–2.39 Å

---

YbH2 polymorphs (±7 meV/atom)

1) P6_3/mmc, 32.2 Å³ per formula unit, energy above the lowest 33 meV/atom; a = 3.765 Å, c = 5.255 Å
   Yb (0.333, 0.667, 0.250): 11 H at 2.17–2.63 Å
   H (0.667, 0.333, 0.250): 5 Yb at 2.17–2.63 Å
   H (0.000, 0.000, 0.000): 6 Yb at 2.54 Å

2) Fm-3m, 36.4 Å³ per formula unit, energy above the lowest 0 meV/atom; a = 5.263 Å
   Yb (0.000, 0.500, 0.500): 8 H at 2.28 Å
   H (0.750, 0.250, 0.250): 4 Yb at 2.28 Å

---

Yb3Hf polymorphs (±0.6 kcal/mol)

A) I4/mmm, 113.4 Å³ per formula unit, energy above the lowest 0.0 kcal/mol
   Yb: 4 Hf at 3.42 Å, 8 Yb at 3.42 Å
   Yb: 8 Yb at 3.42 Å, 4 Hf at 3.43 Å
   Hf: 12 Yb at 3.42 Å

B) Fm-3m, 117.0 Å³ per formula unit, energy above the lowest 2.9 kcal/mol
   Yb: 4 Hf at 3.36 Å, 10 Yb at 3.36–3.88 Å
   Yb: 8 Yb at 3.36 Å, 6 Hf at 3.88 Å
   Hf: 14 Yb at 3.36–3.88 Å

---

YbHg2L (Fm-3m), L = Al, In and Tl (±5 kJ/mol per atom)

YbHg2Al: a 6.996 Å; volume per formula unit 85.6 Å³; L–Hg distance 3.03 Å; formation energy from the elements -152 kJ/mol. YbHg2In: a 7.171 Å; volume per formula unit 92.2 Å³; L–Hg distance 3.11 Å; formation energy from the elements -192 kJ/mol. YbHg2Tl: a 7.276 Å; volume per formula unit 96.3 Å³; L–Hg distance 3.15 Å; formation energy from the elements -158 kJ/mol.